Relaxed crystal structures (computed, from a machine-learned potential, ±1.2 kcal/mol per atom)

HoI3O9
Space group P2_1/c (No. 14), 52 atoms in the conventional cell
Cell: a = 8.667 Å, b = 5.922 Å, c = 16.340 Å, β = 114.69 °
Ho ×4 at 0.1456 0.7839 0.6025; neighbours 9 O at 2.30–3.14 Å
I ×4 at 0.6441 0.8527 0.4782; neighbours 4 O at 1.82–2.38 Å
I ×4 at 0.9248 0.3151 0.6455; neighbours 3 O at 1.80–1.82 Å
I ×4 at 0.4193 0.0966 0.8009; neighbours 3 O at 1.81 Å
O ×4 at 0.3419 0.6803 0.2559; neighbours 1 I at 1.81 Å, 1 Ho at 2.38 Å
O ×4 at 0.8841 0.3862 0.5311; neighbours 1 I at 1.80 Å, 2 Ho at 2.32–3.14 Å
O ×4 at 0.8722 0.6161 0.0094; neighbours 1 I at 1.83 Å, 2 Ho at 2.30–2.65 Å
O ×4 at 0.3617 0.9926 0.1359; neighbours 1 I at 1.82 Å, 1 Ho at 2.37 Å
O ×4 at 0.6027 0.4721 0.8800; neighbours 1 I at 1.82 Å, 1 Ho at 2.36 Å
O ×4 at 0.6464 0.4283 0.0577; neighbours 2 I at 1.83–2.38 Å
O ×4 at 0.9419 0.0607 0.8082; neighbours 1 I at 1.82 Å, 1 Ho at 2.32 Å
O ×4 at 0.6563 0.9109 0.1113; neighbours 1 I at 1.81 Å
O ×4 at 0.0922 0.1061 0.6703; neighbours 1 I at 1.82 Å, 1 Ho at 2.35 Å
Volume 190.5 Å³ per formula unit, formation energy -333 kcal/mol

Cs2Cu2Sb2Se5
Space group P-1 (No. 2), 22 atoms in the conventional cell
Cell: a = 7.591 Å, b = 8.679 Å, c = 10.256 Å, α = 92.34 °, β = 91.70 °, γ = 103.40 °
Cs ×2 at 0.7325 0.8033 0.9026; neighbours 8 Se at 3.59–3.93 Å
Cs ×2 at 0.2613 0.0546 0.6124; neighbours 9 Se at 3.50–4.44 Å
Cu ×2 at 0.5946 0.4915 0.6124; neighbours 4 Se at 2.44–2.55 Å
Cu ×2 at 0.8694 0.3638 0.5667; neighbours 4 Se at 2.42–2.61 Å
Sb ×2 at 0.7968 0.3604 0.8824; neighbours 3 Se at 2.51–2.63 Å
Sb ×2 at 0.8193 0.4225 0.2622; neighbours 3 Se at 2.58–2.64 Å
Se ×2 at 0.9169 0.6613 0.6135; neighbours 3 Cu at 2.53–2.55 Å, 1 Sb at 2.60 Å, 3 Cs at 3.61–3.89 Å
Se ×2 at 0.8499 0.1544 0.7186; neighbours 1 Cu at 2.42 Å, 1 Sb at 2.51 Å, 4 Cs at 3.60–4.44 Å
Se ×2 at 0.4796 0.3810 0.8170; neighbours 1 Cu at 2.44 Å, 1 Sb at 2.53 Å, 3 Cs at 3.51–3.78 Å
Se ×2 at 0.7463 0.1834 0.0868; neighbours 2 Sb at 2.63 Å, 4 Cs at 3.67–3.93 Å
Se ×2 at 0.5723 0.2976 0.4195; neighbours 3 Cu at 2.48–2.61 Å, 1 Sb at 2.58 Å, 3 Cs at 3.50–3.92 Å
Volume 328.1 Å³ per formula unit, formation energy -174 kcal/mol

Ni3N
Space group P6_322 (No. 182), 8 atoms in the conventional cell
Cell: a = 4.583 Å, c = 4.302 Å
Ni ×6 at 0.0000 0.6703 0.5000; neighbours 2 N at 1.88 Å
N ×2 at 0.6667 0.3333 0.7500; neighbours 6 Ni at 1.88 Å
Volume 39.1 Å³ per formula unit, formation energy 1 kcal/mol